# Crystal structures (computed, from a machine-learned potential, ±5 kJ/mol per atom)

YRhZn
Space group Pnma (No. 62), 12 atoms in the conventional cell
Cell: a = 6.870 Å, b = 4.044 Å, c = 8.022 Å
Y ×4 at 0.5352 0.7500 0.6845; neighbours 6 Rh at 2.89–3.98 Å, 6 Zn at 3.10–3.37 Å, 6 Y at 3.59–4.04 Å
Zn ×4 at 0.6401 0.7500 0.0646; neighbours 4 Rh at 2.61–2.66 Å, 2 Zn at 2.98 Å, 6 Y at 3.10–3.37 Å
Rh ×4 at 0.7582 0.7500 0.3792; neighbours 4 Zn at 2.61–2.66 Å, 6 Y at 2.89–3.98 Å
Volume 55.7 Å³ per formula unit, formation energy -207 kJ/mol

---

LiRhSn4
Space group I4/mcm (No. 140), 24 atoms in the conventional cell
Cell: a = 6.541 Å, c = 11.335 Å
Li ×4 at 0.5000 0.5000 0.5000; neighbours 2 Rh at 2.83 Å, 8 Sn at 2.89 Å
Sn ×16 at 0.1597 0.3403 0.3653; neighbours 2 Rh at 2.78 Å, 2 Li at 2.89 Å, 5 Sn at 2.95–3.35 Å
Rh ×4 at 0.0000 0.0000 0.2500; neighbours 8 Sn at 2.78 Å, 2 Li at 2.83 Å
Volume 121.2 Å³ per formula unit, formation energy -227 kJ/mol
Same arrangement of atoms: MgRuSn4, LiRuSn4, LiIrSn4

---

# Crystal structure (±0.05 eV/atom)

CsKMg6
Space group Cm (No. 8), 16 atoms in the conventional cell
Cell: a = 20.369 Å, b = 4.973 Å, c = 5.880 Å, β = 90.20 °
Cs ×2 at 0.8044 0.0000 0.9366; neighbours 9 Mg at 3.87–4.36 Å, 4 K at 4.54–4.56 Å, 4 Cs at 4.97–5.88 Å
K ×2 at 0.6850 0.5000 0.4376; neighbours 8 Mg at 3.63–4.24 Å, 4 Cs at 4.54–4.56 Å, 2 K at 4.97 Å
Mg ×2 at 0.5026 0.5000 0.6879; neighbours 10 Mg at 2.94–3.51 Å, 1 K at 4.00 Å, 1 Cs at 4.30 Å
Mg ×2 at 0.5021 0.5000 0.1879; neighbours 10 Mg at 2.94–3.51 Å, 1 K at 4.00 Å, 1 Cs at 4.28 Å
Mg ×2 at 0.5985 0.0000 0.9382; neighbours 7 Mg at 3.02–3.50 Å, 1 Cs at 4.19 Å, 4 K at 4.23 Å
Mg ×2 at 0.5551 0.0000 0.4377; neighbours 7 Mg at 3.07 Å, 2 K at 3.63 Å
Mg ×2 at 0.4503 0.0000 0.9372; neighbours 7 Mg at 3.02–3.09 Å, 2 Cs at 3.87 Å
Mg ×2 at 0.4044 0.0000 0.4369; neighbours 7 Mg at 3.07–3.51 Å, 4 Cs at 4.35 Å
Volume 297.8 Å³ per formula unit, formation energy 0.149 eV/atom